# Relaxed crystal structure (computed, ±0.03 eV per atom)

MgEr2S4
Space group Pnma (No. 62), 28 atoms in the conventional cell
Cell: a = 12.492 Å, b = 3.801 Å, c = 13.129 Å
Er ×4 at 0.1179 0.7500 0.0768
Er ×4 at 0.1371 0.7500 0.7056
Mg ×4 at 0.1135 0.2500 0.4498
S ×4 at 0.0097 0.2500 0.6165
S ×4 at 0.0270 0.7500 0.8837
S ×4 at 0.2264 0.7500 0.2513
S ×4 at 0.2610 0.2500 0.0165
Volume 155.8 Å³ per formula unit, formation energy -14.99 eV per formula unit